# Mixtures of solids and their lowest-energy products at 0 K (calculated, from a machine-learned potential)

InF3 + Rh: no products of lower energy found
RhF3 + XeF4: no products of lower energy found
ThI4 + Be: no products of lower energy found
FeF3 + BaF2 → BaFeF5   -9 ± 1.2 kcal/mol